## Crystal structures (calculated, ±0.7 kcal/mol per atom)

### Sr2Ca6Mn7TiO20
Space group P1 (No. 1), 144 atoms in the conventional cell
Cell: a = 10.701 Å, b = 10.899 Å, c = 17.160 Å, α = 108.34 °, β = 108.01 °, γ = 90.12 °
Sr: neighbours 9 O at 2.38–3.11 Å
Ca: neighbours 8 to 9 O at 2.21–3.14 Å
Ti: neighbours 6 O at 1.88–2.13 Å
Mn: neighbours 4 to 6 O at 1.82–2.28 Å
O: neighbours 0 to 2 Mn at 1.82–2.28 Å, 0 to 4 Ca at 2.21–3.14 Å, 0 to 3 Sr at 2.38–3.11 Å, 0 to 2 Ti at 1.88–2.13 Å
Volume 448.9 Å³ per formula unit, formation energy −2243 kcal/mol

### CaLa3Mn4O12
Space group R-3c (No. 167), 120 atoms in the conventional cell
Cell: a = 10.961 Å, c = 13.193 Å
Ca ×6 at 0.6667 0.3333 0.5833
La ×18 at 0.4991 0.0000 0.2500
Mn ×18 at 0.6667 0.8333 0.3333
Mn ×6 at 0.6667 0.3333 0.3333
O ×18 at 0.4460 0.3333 0.0833
O ×36 at 0.4971 0.2216 0.2521
O ×18 at 0.0000 0.7208 0.2500
Volume 228.8 Å³ per formula unit, formation energy −1336 kcal/mol
Same arrangement of atoms: BaLa3Mn4O12, SrLa3Mn4O12